Relaxed crystal structures (calculated, ±5 kJ/mol per atom)

Nb3Ge
Space group Pm (No. 6), 16 atoms in the conventional cell
Cell: a = 7.637 Å, b = 5.338 Å, c = 7.809 Å, β = 119.07 °
Nb ×2 at 0.6618 0.7500 0.3309
Nb ×2 at 0.3449 0.7549 0.6572
Nb ×1 at 0.1921 0.5000 0.0021
Nb ×1 at 0.9947 0.5000 0.2438
Nb ×1 at 0.7526 0.5000 0.7600
Nb ×1 at 0.7842 0.0000 0.0078
Nb ×1 at 0.0115 0.0000 0.7584
Nb ×1 at 0.2539 0.0000 0.2530
Nb ×1 at 0.5618 0.5000 0.9903
Nb ×1 at 0.0085 0.5000 0.6052
Ge ×1 at 0.3903 0.5000 0.3876
Ge ×1 at 0.4114 0.0000 0.9959
Ge ×1 at 0.0010 0.0000 0.4043
Ge ×1 at 0.6248 0.0000 0.6154
Volume 69.6 Å³ per formula unit, formation energy -71 kJ/mol

K2MnSe2O6
Space group R-3m (No. 166), 33 atoms in the conventional cell
Cell: a = 5.584 Å, c = 18.488 Å
K ×6 at 0.3333 0.6667 0.8619
Mn ×3 at 0.3333 0.6667 0.6667
Se ×6 at 0.6667 0.3333 0.9610
O ×18 at 0.5078 0.0156 0.7435
Volume 166.4 Å³ per formula unit, formation energy -1739 kJ/mol
Same arrangement of atoms: K2CoSe2O6


Relaxed crystal structures (±1.5 kcal/mol per atom)

Nd5Fe5As5O4F
Space group P-1 (No. 2), 40 atoms in the conventional cell
Cell: a = 8.801 Å, b = 8.802 Å, c = 9.278 Å, α = 67.70 °, β = 79.06 °, γ = 90.00 °
Nd ×2 at 0.5110 0.7967 0.1512; neighbours 3 O at 2.29–2.31 Å, 1 F at 2.42 Å, 4 As at 3.15–3.27 Å, 4 Fe at 3.49–3.58 Å
Nd ×2 at 0.7217 0.1933 0.1416; neighbours 4 O at 2.33 Å, 4 As at 3.25 Å, 4 Fe at 3.59 Å
Nd ×2 at 0.9285 0.5824 0.1511; neighbours 3 O at 2.29–2.32 Å, 1 F at 2.42 Å, 4 As at 3.15–3.27 Å, 4 Fe at 3.48–3.59 Å
Nd ×2 at 0.6731 0.6017 0.8489; neighbours 3 O at 2.29–2.32 Å, 1 F at 2.42 Å, 4 As at 3.15–3.27 Å, 4 Fe at 3.48–3.59 Å
Nd ×2 at 0.1126 0.9809 0.1511; neighbours 3 O at 2.29–2.31 Å, 1 F at 2.42 Å, 4 As at 3.15–3.27 Å, 4 Fe at 3.48–3.60 Å
Fe ×2 at 0.5485 0.8499 0.5000; neighbours 4 As at 2.38 Å, 4 Fe at 2.77–2.79 Å, 4 Nd at 3.52–3.60 Å
Fe ×2 at 0.7510 0.2487 0.4992; neighbours 4 As at 2.38 Å, 4 Fe at 2.77–2.80 Å, 4 Nd at 3.49–3.59 Å
Fe ×2 at 0.6491 0.5498 0.5004; neighbours 4 As at 2.37 Å, 4 Fe at 2.77–2.80 Å, 4 Nd at 3.48–3.59 Å
Fe ×2 at 0.9491 0.6508 0.5000; neighbours 4 As at 2.38 Å, 4 Fe at 2.77–2.80 Å, 4 Nd at 3.48–3.55 Å
Fe ×2 at 0.8496 0.9497 0.4987; neighbours 4 As at 2.37 Å, 4 Fe at 2.77–2.80 Å, 4 Nd at 3.51–3.60 Å
As ×2 at 0.4164 0.5850 0.6599; neighbours 4 Fe at 2.37–2.39 Å, 4 Nd at 3.15–3.27 Å
As ×2 at 0.6195 0.9845 0.6599; neighbours 4 Fe at 2.37–2.39 Å, 4 Nd at 3.15–3.27 Å
As ×2 at 0.8186 0.3867 0.6573; neighbours 4 Fe at 2.38 Å, 4 Nd at 3.17 Å
As ×2 at 0.7801 0.8125 0.3401; neighbours 4 Fe at 2.37 Å, 4 Nd at 3.15–3.27 Å
As ×2 at 0.0162 0.7875 0.6599; neighbours 4 Fe at 2.37 Å, 4 Nd at 3.15–3.27 Å
O ×2 at 0.4550 0.6530 0.0021; neighbours 4 Nd at 2.29–2.33 Å
O ×2 at 0.6541 0.0453 0.9979; neighbours 4 Nd at 2.29–2.33 Å
O ×2 at 0.8467 0.4562 0.9979; neighbours 4 Nd at 2.29–2.33 Å
O ×2 at 0.0442 0.8454 0.0021; neighbours 4 Nd at 2.29–2.33 Å
F ×2 at 0.7499 0.7499 0.0001; neighbours 4 Nd at 2.42 Å
Volume 325.4 Å³ per formula unit, formation energy -914 kcal/mol

---

InSn2Cl5
Space group P2_1/c (No. 14), 32 atoms in the conventional cell
Cell: a = 8.800 Å, b = 7.923 Å, c = 12.469 Å, β = 90.28 °
In ×4 at 0.4970 0.5458 0.3321; neighbours 8 Cl at 3.14–3.39 Å
Sn ×4 at 0.0214 0.4744 0.3346; neighbours 6 Cl at 2.61–3.32 Å
Sn ×4 at 0.7410 0.5400 0.0098; neighbours 7 Cl at 2.60–3.38 Å
Cl ×4 at 0.4569 0.6695 0.0833; neighbours 2 Sn at 2.67–2.86 Å, 2 In at 3.19–3.27 Å
Cl ×4 at 0.7544 0.3437 0.1770; neighbours 2 Sn at 2.60–3.23 Å, 2 In at 3.24–3.39 Å
Cl ×4 at 0.7593 0.8182 0.2685; neighbours 2 Sn at 2.63–3.22 Å, 2 In at 3.14–3.26 Å
Cl ×4 at 0.7857 0.9642 0.0061; neighbours 3 Sn at 2.61–3.38 Å, 2 In at 3.28–3.33 Å
Cl ×4 at 0.9518 0.1663 0.4009; neighbours 4 Sn at 2.65–3.32 Å
Volume 217.3 Å³ per formula unit, formation energy -205 kcal/mol

---

U2Rh3Ga9
Space group Cmcm (No. 63), 56 atoms in the conventional cell
Cell: a = 12.999 Å, b = 7.552 Å, c = 9.414 Å
U ×8 at 0.1644 0.1664 0.7500; neighbours 11 Ga at 3.00–3.12 Å, 6 Rh at 3.42–3.45 Å, 3 U at 4.27–4.38 Å
Ga ×4 at 0.0000 0.8730 0.7500; neighbours 2 Rh at 2.54 Å, 6 Ga at 2.73–2.74 Å, 2 U at 3.08 Å
Ga ×16 at 0.8332 0.8320 0.9229; neighbours 3 Rh at 2.57–2.61 Å, 5 Ga at 2.73–2.92 Å, 3 U at 3.00–3.08 Å
Ga ×8 at 0.0000 0.6666 0.4353; neighbours 3 Rh at 2.59–2.62 Å, 5 Ga at 2.78–2.84 Å, 2 U at 3.03 Å
Ga ×8 at 0.8957 0.5570 0.7500; neighbours 2 Rh at 2.54 Å, 6 Ga at 2.71–2.78 Å, 2 U at 3.05–3.12 Å
Rh ×8 at 0.1707 0.5000 0.0000; neighbours 8 Ga at 2.54–2.62 Å, 4 U at 3.42–3.45 Å
Rh ×4 at 0.0000 0.0000 0.0000; neighbours 8 Ga at 2.54–2.61 Å, 4 U at 3.42 Å
Volume 231.0 Å³ per formula unit, formation energy -207 kcal/mol